Relaxed crystal structures (computed, machine-learned potential, ±3 kJ/mol per atom)

BaScO2F
Space group P4/mmm (No. 123), 5 atoms in the conventional cell
Cell: a = 4.151 Å, c = 4.130 Å
Ba ×1 at 0.5000 0.5000 0.5000; neighbours 8 O at 2.93 Å, 4 F at 2.94 Å
Sc ×1 at 0.0000 0.0000 0.0000; neighbours 2 F at 2.06 Å, 4 O at 2.08 Å
O ×2 at 0.5000 0.0000 0.0000; neighbours 2 Sc at 2.08 Å, 4 Ba at 2.93 Å
F ×1 at 0.0000 0.0000 0.5000; neighbours 2 Sc at 2.06 Å, 4 Ba at 2.94 Å
Volume 71.2 Å³ per formula unit, formation energy -1832 kJ/mol

Ba2Ti2Si2O9F2
Space group Pbca (No. 61), 136 atoms in the conventional cell
Cell: a = 8.696 Å, b = 10.740 Å, c = 18.735 Å
Ba ×8 at 0.7464 0.6991 0.2815; neighbours 3 F at 2.64–2.98 Å, 9 O at 2.82–3.55 Å
Ba ×8 at 0.2572 0.5038 0.5269; neighbours 3 F at 2.70–3.10 Å, 9 O at 2.73–3.62 Å
Ti ×8 at 0.0492 0.2372 0.4234; neighbours 5 O at 1.83–2.03 Å, 1 F at 1.99 Å, 1 Ti at 2.88 Å
Ti ×8 at 0.9700 0.5406 0.6624; neighbours 5 O at 1.85–2.01 Å, 1 F at 2.03 Å, 1 Ti at 2.88 Å
Si ×8 at 0.5830 0.5172 0.6690; neighbours 4 O at 1.60–1.64 Å
Si ×8 at 0.4409 0.2592 0.9098; neighbours 4 O at 1.60–1.66 Å
O ×8 at 0.7332 0.9940 0.6743; neighbours 1 Si at 1.62 Å, 1 Ti at 1.85 Å, 1 Ba at 2.89 Å
O ×8 at 0.9815 0.8115 0.4768; neighbours 1 Si at 1.61 Å, 1 Ti at 1.96 Å, 2 Ba at 2.78–3.21 Å
O ×8 at 0.9662 0.6203 0.3833; neighbours 1 Si at 1.60 Å, 1 Ti at 2.01 Å, 2 Ba at 2.83–2.89 Å
O ×8 at 0.4942 0.9688 0.7579; neighbours 1 Si at 1.61 Å, 1 Ti at 1.97 Å, 2 Ba at 2.87–2.90 Å
O ×8 at 0.9534 0.7900 0.1778; neighbours 2 Ti at 1.85–1.98 Å, 2 Ba at 2.82 Å
O ×8 at 0.2630 0.2881 0.9297; neighbours 1 Si at 1.62 Å, 1 Ti at 1.88 Å, 2 Ba at 2.89–3.62 Å
O ×8 at 0.4456 0.1676 0.8387; neighbours 2 Si at 1.64–1.66 Å, 2 Ba at 3.15–3.22 Å
O ×8 at 0.4608 0.9051 0.4378; neighbours 2 Ti at 1.83–1.97 Å, 2 Ba at 2.74–2.84 Å
O ×8 at 0.9816 0.5549 0.1006; neighbours 1 Si at 1.60 Å, 1 Ti at 2.03 Å, 3 Ba at 2.73–3.55 Å
F ×8 at 0.8212 0.2685 0.9176; neighbours 1 Ti at 1.99 Å, 3 Ba at 2.64–3.10 Å
F ×8 at 0.2979 0.0589 0.6649; neighbours 1 Ti at 2.03 Å, 3 Ba at 2.70–2.98 Å
Volume 218.7 Å³ per formula unit, formation energy -5723 kJ/mol

Ba2Y3Si2O8F5
Space group Pba2 (No. 32), 40 atoms in the conventional cell
Cell: a = 8.822 Å, b = 12.592 Å, c = 5.072 Å
Ba ×4 at 0.3581 0.7065 0.1366; neighbours 4 F at 2.55–3.51 Å, 6 O at 2.65–3.01 Å
Y ×2 at 0.5000 0.0000 0.1306; neighbours 6 O at 2.32–2.38 Å, 2 F at 2.37 Å
Y ×4 at 0.3223 0.4395 0.6907; neighbours 4 F at 2.20–2.31 Å, 3 O at 2.21–2.31 Å
Si ×4 at 0.4234 0.1575 0.6971; neighbours 4 O at 1.61–1.64 Å
O ×4 at 0.4170 0.1426 0.3812; neighbours 1 Si at 1.61 Å, 1 Y at 2.32 Å, 2 Ba at 2.84–3.01 Å
O ×4 at 0.1879 0.5745 0.8557; neighbours 1 Si at 1.64 Å, 2 Y at 2.24–2.36 Å, 1 Ba at 2.65 Å
O ×4 at 0.0890 0.3740 0.8176; neighbours 1 Si at 1.63 Å, 2 Y at 2.31–2.38 Å, 1 Ba at 2.70 Å
O ×4 at 0.3787 0.2747 0.8036; neighbours 1 Si at 1.62 Å, 1 Y at 2.21 Å, 2 Ba at 2.82–2.88 Å
F ×2 at 0.5000 0.5000 0.9798; neighbours 2 Y at 2.28 Å, 2 Ba at 2.99 Å
F ×4 at 0.4380 0.5897 0.5242; neighbours 2 Y at 2.31 Å, 2 Ba at 2.55–3.51 Å
F ×4 at 0.2260 0.4217 0.2920; neighbours 2 Y at 2.20–2.37 Å, 1 Ba at 2.92 Å
Volume 281.7 Å³ per formula unit, formation energy -7555 kJ/mol

BaY2Si2O7F2
Space group P-1 (No. 2), 28 atoms in the conventional cell
Cell: a = 5.135 Å, b = 6.804 Å, c = 11.700 Å, α = 92.97 °, β = 102.12 °, γ = 111.57 °
Ba ×2 at 0.5941 0.3790 0.7501; neighbours 2 F at 2.60–2.68 Å, 9 O at 2.67–3.48 Å
Y ×2 at 0.3287 0.7990 0.8757; neighbours 7 O at 2.24–2.59 Å
Y ×2 at 0.1829 0.8048 0.5441; neighbours 4 F at 2.18–2.45 Å, 4 O at 2.29–2.40 Å
Si ×2 at 0.7723 0.9317 0.7179; neighbours 4 O at 1.61–1.67 Å
Si ×2 at 0.1273 0.2483 0.9344; neighbours 4 O at 1.60–1.69 Å
O ×2 at 0.8142 0.0672 0.8480; neighbours 2 Si at 1.67–1.69 Å, 1 Y at 2.59 Å, 1 Ba at 2.93 Å
O ×2 at 0.3736 0.1469 0.9436; neighbours 1 Si at 1.64 Å, 2 Y at 2.26–2.37 Å, 1 Ba at 3.01 Å
O ×2 at 0.0763 0.2975 0.0610; neighbours 1 Si at 1.60 Å, 1 Y at 2.24 Å, 1 Ba at 2.79 Å
O ×2 at 0.2032 0.4452 0.8590; neighbours 1 Si at 1.61 Å, 1 Y at 2.24 Å, 2 Ba at 2.75–2.97 Å
O ×2 at 0.4777 0.7245 0.7085; neighbours 1 Si at 1.62 Å, 2 Y at 2.34–2.40 Å, 1 Ba at 2.67 Å
O ×2 at 0.6720 0.0591 0.6170; neighbours 1 Si at 1.61 Å, 2 Y at 2.29–2.40 Å, 1 Ba at 2.81 Å
O ×2 at 0.0544 0.8829 0.7157; neighbours 1 Si at 1.61 Å, 2 Y at 2.33 Å, 2 Ba at 3.43–3.48 Å
F ×2 at 0.7853 0.8265 0.4454; neighbours 2 Y at 2.18–2.45 Å, 1 Ba at 2.60 Å
F ×2 at 0.1540 0.5179 0.4291; neighbours 2 Y at 2.25–2.33 Å, 1 Ba at 2.68 Å
Volume 184.0 Å³ per formula unit, formation energy -5109 kJ/mol

Ba3TaOF9
Space group P2_1 (No. 4), 28 atoms in the conventional cell
Cell: a = 6.142 Å, b = 6.081 Å, c = 13.381 Å, β = 99.28 °
Ba ×2 at 0.9788 0.7037 0.9023; neighbours 2 O at 2.51 Å, 7 F at 2.51–3.43 Å
Ba ×2 at 0.3594 0.6876 0.6288; neighbours 9 F at 2.38–3.48 Å
Ba ×2 at 0.5449 0.6763 0.1002; neighbours 2 O at 2.52–2.56 Å, 6 F at 2.53–3.32 Å
Ta ×2 at 0.1410 0.7692 0.3343; neighbours 7 F at 1.89–2.01 Å
O ×2 at 0.2492 0.4420 0.0001; neighbours 4 Ba at 2.51–2.56 Å
F ×2 at 0.0324 0.6945 0.1980; neighbours 1 Ta at 1.89 Å, 3 Ba at 3.07–3.37 Å
F ×2 at 0.3550 0.9204 0.2590; neighbours 1 Ta at 2.00 Å, 3 Ba at 2.67–3.22 Å
F ×2 at 0.1785 0.2815 0.6706; neighbours 1 Ta at 1.95 Å, 2 Ba at 2.80–3.32 Å
F ×2 at 0.3344 0.5198 0.3210; neighbours 1 Ta at 1.95 Å, 1 Ba at 2.77 Å
F ×2 at 0.9210 0.5788 0.6492; neighbours 1 Ta at 1.94 Å, 3 Ba at 2.83–3.48 Å
F ×2 at 0.2716 0.8326 0.7830; neighbours 3 Ba at 2.38–2.74 Å
F ×2 at 0.3858 0.8612 0.4452; neighbours 1 Ta at 2.01 Å, 2 Ba at 2.70–2.80 Å
F ×2 at 0.9116 0.0916 0.5515; neighbours 1 Ta at 1.94 Å, 1 Ba at 2.76 Å
F ×2 at 0.2552 0.9422 0.0155; neighbours 4 Ba at 2.51–2.56 Å
Volume 246.6 Å³ per formula unit, formation energy -4956 kJ/mol

BaTiOF4
Space group Pbcm (No. 57), 28 atoms in the conventional cell
Cell: a = 5.106 Å, b = 13.663 Å, c = 5.495 Å
Ba ×4 at 0.7398 0.4073 0.2500; neighbours 10 F at 2.66–3.20 Å, 2 O at 2.94 Å
Ti ×4 at 0.6879 0.6769 0.2500; neighbours 4 F at 1.84–1.96 Å, 2 O at 1.85 Å
O ×4 at 0.5465 0.7500 0.0000; neighbours 2 Ti at 1.85 Å, 2 Ba at 2.94 Å
F ×4 at 0.6022 0.0864 0.2500; neighbours 1 Ti at 1.93 Å, 3 Ba at 2.84–3.01 Å
F ×8 at 0.8200 0.5816 0.0121; neighbours 1 Ti at 1.96 Å, 3 Ba at 2.67–3.20 Å
F ×4 at 0.0120 0.7360 0.2500; neighbours 1 Ti at 1.84 Å, 1 Ba at 2.66 Å
Volume 95.8 Å³ per formula unit, formation energy -2597 kJ/mol

Ba3Ti2O6F10
Space group P4_2/mbc (No. 135), 84 atoms in the conventional cell
Cell: a = 12.244 Å, c = 8.345 Å
Ba ×8 at 0.3064 0.0023 0.5000; neighbours 5 F at 2.61–3.32 Å, 8 O at 2.87–3.55 Å
Ba ×4 at 0.0000 0.0000 0.7500; neighbours 12 F at 2.65–3.00 Å
Ti ×8 at 0.7590 0.9556 0.0000; neighbours 5 F at 1.85–2.07 Å, 2 O at 1.92 Å
O ×16 at 0.4950 0.8769 0.5877; neighbours 1 O at 1.46 Å, 1 Ti at 1.92 Å, 3 Ba at 2.87–3.55 Å
O ×8 at 0.3224 0.8224 0.7500; neighbours 2 Ba at 3.04 Å
F ×16 at 0.5520 0.7096 0.7305; neighbours 1 Ti at 1.96 Å, 2 Ba at 2.61–2.65 Å
F ×8 at 0.6891 0.7849 0.5000; neighbours 1 Ti at 1.85 Å, 1 Ba at 2.61 Å
F ×8 at 0.4175 0.6554 0.5000; neighbours 1 Ti at 1.87 Å, 3 Ba at 3.00–3.32 Å
F ×8 at 0.6118 0.5858 0.5000; neighbours 1 Ti at 2.07 Å, 3 Ba at 2.62–2.71 Å
Volume 312.8 Å³ per formula unit, formation energy -5749 kJ/mol

Ba3V2O7F5
Space group P2_1/c (No. 14), 68 atoms in the conventional cell
Cell: a = 9.229 Å, b = 10.509 Å, c = 13.424 Å, β = 133.10 °
Ba ×4 at 0.1639 0.6508 0.6624; neighbours 5 F at 2.69–3.21 Å, 8 O at 2.70–3.43 Å
Ba ×4 at 0.2858 0.2193 0.7889; neighbours 5 F at 2.61–2.92 Å, 8 O at 2.72–3.36 Å
Ba ×4 at 0.2507 0.5002 0.0023; neighbours 8 F at 2.74–3.49 Å, 4 O at 2.74–3.21 Å
V ×4 at 0.1579 0.8940 0.8452; neighbours 4 O at 1.63–2.18 Å, 2 F at 1.94–2.01 Å
V ×4 at 0.4647 0.1088 0.1514; neighbours 4 O at 1.63–2.11 Å, 2 F at 1.94–2.01 Å
O ×4 at 0.9746 0.8188 0.6999; neighbours 1 V at 1.67 Å, 3 Ba at 2.72–2.76 Å
O ×4 at 0.5664 0.1816 0.2974; neighbours 1 V at 1.67 Å, 3 Ba at 2.72–2.78 Å
O ×4 at 0.0990 0.8769 0.9346; neighbours 1 V at 1.63 Å, 3 Ba at 2.70–3.40 Å
O ×4 at 0.2275 0.1256 0.0597; neighbours 1 V at 1.63 Å, 3 Ba at 2.70–3.43 Å
O ×4 at 0.3552 0.7596 0.9364; neighbours 1 O at 1.46 Å, 1 V at 1.94 Å, 3 Ba at 2.82–3.21 Å
O ×4 at 0.5104 0.2557 0.0850; neighbours 1 O at 1.46 Å, 1 V at 1.97 Å, 3 Ba at 2.75–3.15 Å
O ×4 at 0.4145 0.0154 0.9913; neighbours 1 O at 1.47 Å, 2 V at 2.11–2.18 Å, 2 Ba at 3.00–3.36 Å
F ×4 at 0.2576 0.9431 0.7560; neighbours 2 V at 2.01 Å, 4 Ba at 2.92–3.49 Å
F ×4 at 0.9640 0.8608 0.4630; neighbours 4 Ba at 2.61–2.95 Å
F ×4 at 0.3502 0.4656 0.8518; neighbours 4 Ba at 2.66–2.77 Å
F ×4 at 0.9653 0.5591 0.7292; neighbours 1 V at 1.94 Å, 3 Ba at 2.71–2.75 Å
F ×4 at 0.5118 0.4414 0.2780; neighbours 1 V at 1.94 Å, 3 Ba at 2.70–2.78 Å
Volume 237.7 Å³ per formula unit, formation energy -4896 kJ/mol